Relaxed crystal structures (calculated, ±0.05 eV per atom)

Tb2Fe17N3
Space group R-3m (No. 166), 66 atoms in the conventional cell
Cell: a = 8.634 Å, c = 12.596 Å
Tb ×6 at 0.6667 0.3333 0.9922; neighbours 3 N at 2.49 Å, 16 Fe at 3.10–3.32 Å
Fe ×9 at 0.1667 0.8333 0.8333; neighbours 10 Fe at 2.46–2.65 Å, 2 Tb at 3.32 Å
Fe ×18 at 0.6154 0.9487 0.6667; neighbours 1 N at 1.88 Å, 10 Fe at 2.44–2.72 Å, 2 Tb at 3.12 Å
Fe ×18 at 0.4963 0.5037 0.8472; neighbours 1 N at 1.93 Å, 9 Fe at 2.47–2.69 Å, 2 Tb at 3.13–3.17 Å
Fe ×6 at 0.6667 0.3333 0.2380; neighbours 13 Fe at 2.40–2.72 Å, 1 Tb at 3.10 Å
N ×9 at 0.8333 0.1667 0.6667; neighbours 4 Fe at 1.88–1.93 Å, 2 Tb at 2.49 Å
Volume 271.0 Å³ per formula unit, formation energy -4.69 eV per formula unit

Tb2Fe17N2
Space group C2/m (No. 12), 42 atoms in the conventional cell
Cell: a = 9.706 Å, b = 8.528 Å, c = 6.527 Å, β = 98.75 °
Tb ×4 at 0.3382 0.0000 0.6532; neighbours 2 N at 2.45 Å, 19 Fe at 3.07–3.33 Å
Fe ×4 at 0.6537 0.0000 0.8546; neighbours 9 Fe at 2.46–2.68 Å, 3 Tb at 3.14–3.33 Å
Fe ×8 at 0.4019 0.2529 0.3414; neighbours 1 N at 1.93 Å, 9 Fe at 2.47–2.71 Å, 3 Tb at 3.09–3.31 Å
Fe ×4 at 0.5000 0.2059 0.0000; neighbours 11 Fe at 2.46–3.51 Å, 2 Tb at 3.10 Å
Fe ×8 at 0.6402 0.6428 0.2804; neighbours 1 N at 1.89 Å, 10 Fe at 2.43–2.71 Å, 2 Tb at 3.08–3.11 Å
Fe ×2 at 0.0000 0.0000 0.5000; neighbours 10 Fe at 2.45–2.66 Å, 2 Tb at 3.28 Å
Fe ×4 at 0.2500 0.7500 0.0000; neighbours 10 Fe at 2.43–2.62 Å, 2 Tb at 3.32 Å
Fe ×4 at 0.0960 0.0000 0.9048; neighbours 13 Fe at 2.39–2.78 Å, 1 Tb at 3.07 Å
N ×4 at 0.2500 0.2500 0.5000; neighbours 4 Fe at 1.89–1.93 Å, 2 Tb at 2.45 Å
Volume 267.0 Å³ per formula unit, formation energy -3.08 eV per formula unit

TbFe11TiN
Space group Imm2 (No. 44), 28 atoms in the conventional cell
Cell: a = 4.792 Å, b = 8.621 Å, c = 8.558 Å
Tb ×2 at 0.5000 0.5000 0.4937; neighbours 2 N at 2.40 Å, 19 Fe at 3.00–3.31 Å, 1 Ti at 3.18 Å
Ti ×2 at 0.5000 0.5000 0.8656; neighbours 13 Fe at 2.38–2.92 Å, 1 Tb at 3.18 Å
Fe ×2 at 0.0000 0.5000 0.2739; neighbours 1 N at 1.92 Å, 10 Fe at 2.46–2.73 Å, 2 Tb at 3.05 Å
Fe ×2 at 0.0000 0.5000 0.7226; neighbours 1 N at 1.92 Å, 8 Fe at 2.49–2.68 Å, 2 Ti at 2.69 Å, 2 Tb at 3.10 Å
Fe ×4 at 0.5000 0.2215 0.0023; neighbours 1 N at 1.91 Å, 9 Fe at 2.44–2.73 Å, 1 Ti at 2.67 Å, 2 Tb at 3.06 Å
Fe ×8 at 0.7490 0.2521 0.2493; neighbours 9 Fe at 2.39–2.64 Å, 1 Ti at 2.68 Å, 2 Tb at 3.22–3.31 Å
Fe ×2 at 0.5000 0.5000 0.1433; neighbours 1 Ti at 2.38 Å, 12 Fe at 2.61–2.95 Å, 1 Tb at 3.00 Å
Fe ×4 at 0.0000 0.6408 0.0003; neighbours 11 Fe at 2.43–2.95 Å, 2 Ti at 2.92 Å, 1 Tb at 3.10 Å
N ×2 at 0.0000 0.5000 0.4984; neighbours 4 Fe at 1.91 Å, 2 Tb at 2.40 Å
Volume 176.8 Å³ per formula unit, formation energy -2.07 eV per formula unit

Fe4TiN4
Space group P-1 (No. 2), 18 atoms in the conventional cell
Cell: a = 5.116 Å, b = 5.241 Å, c = 7.652 Å, α = 78.94 °, β = 74.09 °, γ = 67.42 °
Ti ×2 at 0.5712 0.7780 0.2072; neighbours 5 N at 1.96–2.59 Å, 1 Fe at 2.79 Å
Fe ×2 at 0.8786 0.6892 0.7844; neighbours 4 N at 1.88–1.99 Å, 1 Fe at 2.65 Å
Fe ×2 at 0.2240 0.7468 0.9654; neighbours 4 N at 1.95–2.16 Å, 1 Fe at 2.65 Å
Fe ×2 at 0.0356 0.7547 0.4113; neighbours 5 N at 2.03–2.23 Å, 1 Ti at 2.79 Å
Fe ×2 at 0.5452 0.2583 0.3969; neighbours 5 N at 2.03–2.21 Å
N ×2 at 0.2833 0.0074 0.4000; neighbours 1 Ti at 1.98 Å, 5 Fe at 1.99–2.20 Å
N ×2 at 0.8045 0.8945 0.9799; neighbours 3 Fe at 1.88–1.96 Å, 2 Ti at 1.96–2.59 Å
N ×2 at 0.3805 0.5255 0.1893; neighbours 1 Ti at 1.96 Å, 5 Fe at 1.99–2.23 Å
N ×2 at 0.2123 0.4681 0.6127; neighbours 5 Fe at 1.95–2.21 Å, 1 Ti at 1.96 Å
Volume 90.7 Å³ per formula unit, formation energy -1.90 eV per formula unit

---

Relaxed crystal structures (±0.05 eV/atom)

Fe3TiN
Space group Pm-3m (No. 221), 5 atoms in the conventional cell
Cell: a = 3.768 Å
Ti ×1 at 0.0000 0.0000 0.0000; neighbours 12 Fe at 2.66 Å, 6 Ti at 3.77 Å
Fe ×3 at 0.0000 0.5000 0.5000; neighbours 2 N at 1.88 Å, 8 Fe at 2.66 Å, 4 Ti at 2.66 Å
N ×1 at 0.5000 0.5000 0.5000; neighbours 6 Fe at 1.88 Å
Volume 53.5 Å³ per formula unit, formation energy -0.186 eV/atom
Same arrangement of atoms: ZrRh3B, LaRh3B, LaPt3B, LuRh3B

---

Fe3W3N
Space group Fd-3m (No. 227), 112 atoms in the conventional cell, origin choice 2
Cell: a = 11.055 Å
Fe ×16 at 0.0000 0.2500 0.2500; neighbours 6 Fe at 2.39 Å, 6 W at 2.77 Å
Fe ×32 at 0.9571 0.7929 0.9571; neighbours 6 Fe at 2.39–2.57 Å, 6 W at 2.64–2.75 Å
W ×48 at 0.9273 0.6250 0.1250; neighbours 2 N at 2.11 Å, 6 Fe at 2.64–2.77 Å, 4 W at 2.88 Å
N ×16 at 0.0000 0.7500 0.2500; neighbours 6 W at 2.11 Å
Volume 84.4 Å³ per formula unit, formation energy -0.041 eV/atom
Same arrangement of atoms: Ni3Ti3O, Co3Ti3O, Co3Mo3N, Zn3Ti3N

---

FeWN2
Space group P6_3/mmc (No. 194), 8 atoms in the conventional cell
Cell: a = 2.865 Å, c = 10.996 Å
Fe ×2 at 0.0000 0.0000 0.5000; neighbours 6 N at 2.20 Å, 2 W at 2.75 Å
W ×2 at 0.0000 0.0000 0.2500; neighbours 6 N at 2.11 Å, 2 Fe at 2.75 Å, 6 W at 2.86 Å
N ×4 at 0.3333 0.6667 0.1315; neighbours 3 W at 2.11 Å, 3 Fe at 2.20 Å
Volume 39.1 Å³ per formula unit, formation energy -0.267 eV/atom

---

Fe6WN4
Space group P-1 (No. 2), 22 atoms in the conventional cell
Cell: a = 4.817 Å, b = 6.879 Å, c = 6.998 Å, α = 83.48 °, β = 82.86 °, γ = 81.23 °
Fe ×2 at 0.0491 0.6904 0.2332; neighbours 3 N at 1.96–2.08 Å, 5 Fe at 2.50–2.62 Å
Fe ×2 at 0.4516 0.2445 0.8473; neighbours 3 N at 1.94–2.00 Å, 5 Fe at 2.46–2.56 Å
Fe ×2 at 0.2394 0.5837 0.9076; neighbours 2 N at 2.05 Å, 4 Fe at 2.43–2.50 Å, 2 W at 2.74–2.80 Å
Fe ×2 at 0.2519 0.9410 0.5429; neighbours 4 N at 2.01–2.04 Å, 4 Fe at 2.53–2.62 Å
Fe ×2 at 0.2269 0.9387 0.9059; neighbours 3 N at 1.91–2.04 Å, 5 Fe at 2.43–2.56 Å, 1 W at 2.84 Å
Fe ×2 at 0.2487 0.5629 0.5594; neighbours 3 N at 1.93–2.04 Å, 5 Fe at 2.45–2.62 Å, 1 W at 2.78 Å
W ×2 at 0.2569 0.2750 0.2472; neighbours 4 N at 2.01–2.03 Å, 4 Fe at 2.74–2.84 Å
N ×2 at 0.4284 0.5149 0.2864; neighbours 5 Fe at 1.94–2.08 Å, 1 W at 2.01 Å
N ×2 at 0.4725 0.0001 0.2854; neighbours 4 Fe at 1.91–2.01 Å, 1 W at 2.02 Å
N ×2 at 0.0937 0.2043 0.0143; neighbours 5 Fe at 1.95–2.06 Å, 1 W at 2.03 Å
N ×2 at 0.0397 0.2210 0.5072; neighbours 4 Fe at 1.93–2.04 Å, 1 W at 2.01 Å
Volume 113.2 Å³ per formula unit, formation energy 0.120 eV/atom